## Crystal structures (calculated, machine-learned potential, ±1.2 kcal/mol per atom)

### MgNi2Sb
Space group Fm-3m (No. 225), 16 atoms in the conventional cell
Cell: a = 6.114 Å
Mg ×4 at 0.5000 0.0000 0.0000; neighbours 8 Ni at 2.65 Å, 6 Sb at 3.06 Å
Ni ×8 at 0.7500 0.7500 0.2500; neighbours 4 Mg at 2.65 Å, 4 Sb at 2.65 Å, 6 Ni at 3.06 Å
Sb ×4 at 0.0000 0.0000 0.0000; neighbours 8 Ni at 2.65 Å, 6 Mg at 3.06 Å
Volume 57.1 Å³ per formula unit, formation energy -27 kcal/mol
Same arrangement of atoms: NaPdCd2, ScZrTc2, Pd2AuBi, Sc2RhPd

### CuMn3Te8O20
Space group P-4b2 (No. 117), 64 atoms in the conventional cell
Cell: a = 8.703 Å, c = 12.790 Å
Mn ×4 at 0.0000 0.5000 0.2502; neighbours 8 O at 2.23–2.41 Å
Mn ×2 at 0.0000 0.5000 0.0000; neighbours 6 O at 2.11–2.37 Å
Cu ×2 at 0.5000 0.0000 0.5000; neighbours 4 O at 1.97 Å
Te ×8 at 0.3129 0.2919 0.8663; neighbours 4 O at 1.87–2.23 Å
Te ×8 at 0.2863 0.3201 0.3686; neighbours 4 O at 1.88–2.26 Å
O ×8 at 0.8485 0.4182 0.8839; neighbours 1 Te at 1.87 Å, 2 Mn at 2.11–2.28 Å
O ×8 at 0.4226 0.8641 0.3887; neighbours 1 Te at 1.88 Å, 1 Cu at 1.97 Å, 1 Mn at 2.23 Å
O ×8 at 0.1218 0.2798 0.7973; neighbours 2 Te at 1.89–2.26 Å, 1 Mn at 2.27 Å
O ×8 at 0.2665 0.1304 0.2990; neighbours 2 Te at 1.88–2.23 Å, 1 Mn at 2.41 Å
O ×4 at 0.3075 0.8075 0.0000; neighbours 2 Te at 2.01 Å, 1 Mn at 2.37 Å
O ×4 at 0.7978 0.2978 0.5000; neighbours 2 Te at 1.97 Å
Volume 484.4 Å³ per formula unit, formation energy -997 kcal/mol

### Rb2TiGe3O9
Space group P-3c1 (No. 165), 90 atoms in the conventional cell
Cell: a = 12.019 Å, c = 10.494 Å
Rb ×12 at 0.6276 0.6450 0.9698; neighbours 9 O at 2.68–3.36 Å, 1 Ge at 3.12 Å
Ti ×4 at 0.3333 0.6667 0.5121; neighbours 6 O at 1.94–1.98 Å
Ti ×2 at 0.0000 0.0000 0.0000; neighbours 6 O at 1.95 Å
Ge ×12 at 0.8337 0.2891 0.2470; neighbours 4 O at 1.73–1.76 Å
Ge ×6 at 0.1897 0.1897 0.2500; neighbours 4 O at 1.71–1.79 Å, 2 Rb at 3.12 Å
O ×6 at 0.6516 0.6516 0.2500; neighbours 2 Ge at 1.75 Å, 2 Rb at 2.95 Å
O ×12 at 0.2291 0.8758 0.7262; neighbours 2 Ge at 1.76–1.79 Å, 2 Rb at 2.68–2.92 Å
O ×12 at 0.0375 0.8908 0.3919; neighbours 1 Ge at 1.71 Å, 1 Ti at 1.95 Å, 1 Rb at 2.96 Å
O ×12 at 0.6376 0.1925 0.8765; neighbours 1 Ge at 1.73 Å, 1 Ti at 1.94 Å, 2 Rb at 2.69–3.21 Å
O ×12 at 0.7905 0.3145 0.0974; neighbours 1 Ge at 1.73 Å, 1 Ti at 1.98 Å, 3 Rb at 2.80–3.36 Å
Volume 218.8 Å³ per formula unit, formation energy -779 kcal/mol
Same arrangement of atoms: K2SnGe3O9

### DyGa3
Space group P6_3/mmc (No. 194), 40 atoms in the conventional cell
Cell: a = 6.114 Å, c = 23.060 Å
Dy ×2 at 0.0000 0.0000 0.7500; neighbours 12 Ga at 2.95–3.06 Å, 6 Dy at 4.22 Å
Dy ×4 at 0.6667 0.3333 0.8501; neighbours 12 Ga at 3.01–3.06 Å, 8 Dy at 4.22–4.62 Å
Dy ×4 at 0.6667 0.3333 0.0439; neighbours 12 Ga at 2.96–3.07 Å, 7 Dy at 4.07–4.47 Å
Ga ×6 at 0.4824 0.9648 0.7500; neighbours 6 Ga at 2.73–2.85 Å, 4 Dy at 3.02–3.06 Å
Ga ×12 at 0.1711 0.3422 0.8509; neighbours 6 Ga at 2.82–2.98 Å, 4 Dy at 2.95–3.06 Å
Ga ×12 at 0.8532 0.7064 0.9485; neighbours 6 Ga at 2.69–2.84 Å, 4 Dy at 2.96–3.07 Å
Volume 74.6 Å³ per formula unit, formation energy -58 kcal/mol

* * *

## Crystal structures (±0.05 eV/atom)

Si
Space group P6/m (No. 175), 6 atoms in the conventional cell
Cell: a = 6.786 Å, c = 2.472 Å
Si ×6 at 0.1486 0.7290 0.0000; neighbours 6 Si at 2.47–2.62 Å
Volume 16.4 Å³ per formula unit, formation energy 0.461 eV/atom

AgCoN
Space group P2_1/m (No. 11), 6 atoms in the conventional cell
Cell: a = 2.758 Å, b = 5.076 Å, c = 5.192 Å, β = 105.08 °
Co ×2 at 0.5000 0.5000 0.5000; neighbours 4 N at 1.91 Å, 2 Co at 2.54 Å
Ag ×2 at 0.2573 0.7500 0.0157; neighbours 1 N at 2.20 Å
N ×2 at 0.9626 0.2500 0.4241; neighbours 4 Co at 1.91 Å, 1 Ag at 2.20 Å
Volume 35.1 Å³ per formula unit, formation energy 0.428 eV/atom